# Relaxed crystal structure (calculated, machine-learned potential, ±1.2 kcal/mol per atom)

Pr3Ni2Ga2
Space group Pbcm (No. 57), 28 atoms in the conventional cell
Cell: a = 5.619 Å, b = 8.121 Å, c = 12.964 Å
Pr ×8 at 0.6521 0.3956 0.0970
Pr ×4 at 0.8456 0.7477 0.2500
Ga ×4 at 0.3358 0.5998 0.2500
Ga ×4 at 0.8525 0.7500 0.0000
Ni ×8 at 0.1150 0.5319 0.0882
Volume 147.9 Å³ per formula unit, formation energy -93 kcal/mol

* * *

# Relaxed crystal structures (±5 kJ/mol per atom)

PrNiGa3
Space group I-4m2 (No. 119), 10 atoms in the conventional cell
Cell: a = 4.118 Å, c = 10.506 Å
Pr ×2 at 0.5000 0.5000 0.0000; neighbours 14 Ga at 3.17–4.01 Å, 4 Ni at 3.34 Å, 4 Pr at 4.12 Å
Ga ×4 at 0.0000 0.0000 0.1187; neighbours 3 Ga at 2.48–2.49 Å, 2 Ni at 2.48 Å, 5 Pr at 3.17–4.01 Å
Ga ×2 at 0.5000 0.0000 0.2500; neighbours 4 Ga at 2.48 Å, 4 Ni at 2.91 Å, 4 Pr at 3.34 Å
Ni ×2 at 0.0000 0.5000 0.2500; neighbours 8 Ga at 2.48–2.91 Å, 4 Pr at 3.34 Å
Volume 89.1 Å³ per formula unit, formation energy -308 kJ/mol

PrNi3Ga2
Space group P-62m (No. 189), 18 atoms in the conventional cell
Cell: a = 8.843 Å, c = 4.097 Å
Pr ×2 at 0.3333 0.6667 0.5000; neighbours 9 Ni at 3.04–3.15 Å, 9 Ga at 3.24–3.28 Å, 2 Pr at 4.10 Å
Pr ×1 at 0.0000 0.0000 0.0000; neighbours 12 Ni at 2.86–3.29 Å, 6 Ga at 3.18 Å, 2 Pr at 4.10 Å
Ga ×3 at 0.2748 0.0000 0.5000; neighbours 6 Ni at 2.43–2.50 Å, 2 Ga at 3.01 Å, 4 Pr at 3.18–3.24 Å
Ga ×3 at 0.5246 0.0000 0.0000; neighbours 6 Ni at 2.38–2.62 Å, 2 Ga at 3.01 Å, 4 Pr at 3.28 Å
Ni ×6 at 0.1702 0.3732 0.0000; neighbours 4 Ga at 2.38–2.46 Å, 3 Ni at 2.58–2.61 Å, 3 Pr at 2.86–3.04 Å
Ni ×3 at 0.7094 0.0000 0.5000; neighbours 4 Ga at 2.50–2.62 Å, 4 Ni at 2.58 Å, 4 Pr at 3.15–3.29 Å
Volume 92.5 Å³ per formula unit, formation energy -336 kJ/mol

Ni3PtGa4
Space group R3 (No. 146), 24 atoms in the conventional cell
Cell: a = 6.642 Å, c = 8.158 Å
Ga ×3 at 0.0000 0.0000 0.6671; neighbours 6 Ni at 2.42–2.62 Å, 1 Pt at 2.50 Å, 6 Ga at 2.84–3.03 Å
Ga ×9 at 0.4030 0.1036 0.4425; neighbours 5 Ni at 2.41–2.62 Å, 2 Pt at 2.50–2.64 Å, 6 Ga at 2.84–3.03 Å
Ni ×9 at 0.2623 0.2387 0.8814; neighbours 7 Ga at 2.41–2.62 Å, 2 Pt at 2.87–2.90 Å, 4 Ni at 2.89 Å
Pt ×3 at 0.6667 0.3333 0.6945; neighbours 7 Ga at 2.50–2.64 Å, 6 Ni at 2.87–2.90 Å
Volume 103.9 Å³ per formula unit, formation energy -411 kJ/mol

Ni2PtGa
Space group P4/mmm (No. 123), 4 atoms in the conventional cell
Cell: a = 3.665 Å, c = 3.705 Å
Ga ×1 at 0.5000 0.5000 0.0000; neighbours 4 Pt at 2.59 Å, 8 Ni at 2.61 Å
Ni ×2 at 0.0000 0.5000 0.5000; neighbours 4 Ni at 2.59 Å, 4 Ga at 2.61 Å, 4 Pt at 2.61 Å
Pt ×1 at 0.0000 0.0000 0.0000; neighbours 4 Ga at 2.59 Å, 8 Ni at 2.61 Å
Volume 49.8 Å³ per formula unit, formation energy -171 kJ/mol